# Crystal structures (computed, ±0.03 eV/atom)

Li5V6O5F19
Space group P1 (No. 1), 70 atoms in the conventional cell
Cell: a = 7.217 Å, b = 7.278 Å, c = 15.644 Å, α = 83.42 °, β = 80.05 °, γ = 80.89 °
Li: neighbours 3 to 5 F at 1.79–2.26 Å, 0 to 2 O at 2.09–2.37 Å
V: neighbours 1 to 2 O at 1.61–2.33 Å, 4 to 5 F at 1.69–2.22 Å
O: neighbours 2 V at 1.61–2.33 Å, 0 to 1 Li at 2.09–2.37 Å
F: neighbours 1 to 2 V at 1.69–2.22 Å, 0 to 2 Li at 1.79–2.26 Å
Volume 398.0 Å³ per formula unit, formation energy −2.933 eV/atom

---

NbO3
Space group P2_1/m (No. 11), 8 atoms in the conventional cell
Cell: a = 5.260 Å, b = 3.186 Å, c = 5.310 Å, β = 113.71 °
Nb ×2 at 0.6339 0.2500 0.3019
O ×2 at 0.3864 0.7500 0.3270
O ×2 at 0.6898 0.7500 0.0823
O ×2 at 0.9387 0.7500 0.5947
Volume 40.7 Å³ per formula unit, formation energy −2.059 eV/atom